# Relaxed crystal structure (calculated, machine-learned potential, ±1.5 kcal/mol per atom)

### La3UAl8
Space group R3m (No. 160), 36 atoms in the conventional cell
Cell: a = 5.681 Å, c = 27.843 Å
La ×3; neighbours 12 Al at 3.33–3.37 Å, 4 La at 3.49–3.51 Å
La ×3; neighbours 12 Al at 3.34–3.40 Å, 1 U at 3.44 Å, 3 La at 3.49 Å
La ×3; neighbours 12 Al at 3.28–3.33 Å, 3 U at 3.47 Å, 1 La at 3.51 Å
U ×3; neighbours 12 Al at 3.30–3.33 Å, 4 La at 3.44–3.47 Å
Al ×9; neighbours 6 Al at 2.80–2.88 Å, 4 La at 3.28–3.37 Å, 2 U at 3.31 Å
Al ×9; neighbours 6 Al at 2.82–2.87 Å, 1 U at 3.30 Å, 5 La at 3.32–3.40 Å
Al ×3; neighbours 6 Al at 2.80–2.82 Å, 3 La at 3.33 Å, 3 U at 3.33 Å
Al ×3; neighbours 6 Al at 2.87 Å, 6 La at 3.33 Å
Volume 259.5 Å³ per formula unit, formation energy -125 kcal/mol